# Crystal structure (computed, machine-learned potential, ±5 kJ/mol per atom)

### DyCu7
Space group Pmmm (No. 47), 24 atoms in the conventional cell
Cell: a = 4.095 Å, b = 4.924 Å, c = 17.022 Å
Dy ×2 at 0.0000 0.5000 0.7425; neighbours 18 Cu at 2.86–3.25 Å, 2 Dy at 4.09 Å
Dy ×1 at 0.0000 0.0000 0.0000; neighbours 18 Cu at 2.87–3.23 Å, 2 Dy at 4.09 Å
Cu ×2 at 0.0000 0.0000 0.6520; neighbours 10 Cu at 2.45–3.04 Å, 2 Dy at 2.90 Å
Cu ×2 at 0.0000 0.5000 0.9137; neighbours 9 Cu at 2.49–2.94 Å, 3 Dy at 2.87–2.91 Å
Cu ×2 at 0.0000 0.0000 0.1694; neighbours 9 Cu at 2.49–3.04 Å, 3 Dy at 2.88 Å
Cu ×2 at 0.0000 0.5000 0.4252; neighbours 11 Cu at 2.41–2.79 Å, 1 Dy at 2.86 Å
Cu ×2 at 0.5000 0.0000 0.7454; neighbours 8 Cu at 2.46–2.59 Å, 4 Dy at 3.20 Å
Cu ×1 at 0.5000 0.5000 0.0000; neighbours 8 Cu at 2.50–2.52 Å, 4 Dy at 3.20 Å
Cu ×1 at 0.5000 0.5000 0.5000; neighbours 12 Cu at 2.39–3.20 Å
Cu ×4 at 0.5000 0.2501 0.6206; neighbours 10 Cu at 2.39–3.15 Å, 2 Dy at 3.16 Å
Cu ×4 at 0.5000 0.7496 0.8724; neighbours 8 Cu at 2.46–2.50 Å, 4 Dy at 3.23–3.25 Å
Cu ×1 at 0.0000 0.0000 0.5000; neighbours 18 Cu at 2.59–3.20 Å
Volume 114.4 Å³ per formula unit, formation energy -58 kJ/mol